## Crystal structures (computed, from a machine-learned potential, ±5 kJ/mol per atom)

CaN2O8
Space group C2/c (No. 15), 44 atoms in the conventional cell
Cell: a = 7.225 Å, b = 6.940 Å, c = 14.357 Å, β = 94.34 °
Ca ×4 at 0.0000 0.9873 0.7500
N ×8 at 0.2312 0.7320 0.6549
O ×8 at 0.2518 0.7392 0.7452
O ×8 at 0.1107 0.8337 0.6144
O ×8 at 0.3327 0.6236 0.6138
O ×8 at 0.2229 0.2239 0.5366
Volume 179.4 Å³ per formula unit, formation energy -926 kJ/mol

NaAgGa6Te10
Space group C2 (No. 5), 72 atoms in the conventional cell
Cell: a = 14.398 Å, b = 14.373 Å, c = 10.240 Å, β = 90.49 °
Na ×2 at 0.5000 0.0029 0.0000
Na ×2 at 0.5000 0.2475 0.5000
Ga ×4 at 0.2930 0.8682 0.6206
Ga ×4 at 0.1407 0.9813 0.9227
Ga ×4 at 0.2738 0.1516 0.6594
Ga ×4 at 0.4574 0.7948 0.3336
Ga ×4 at 0.5433 0.2904 0.1598
Ga ×4 at 0.7468 0.9156 0.7518
Ag ×4 at 0.3546 0.6494 0.8028
Te ×4 at 0.1679 0.9999 0.6676
Te ×4 at 0.3812 0.9514 0.4292
Te ×4 at 0.6303 0.2990 0.9305
Te ×4 at 0.6802 0.7511 0.8298
Te ×4 at 0.4057 0.8392 0.8191
Te ×4 at 0.2803 0.0396 0.0675
Te ×4 at 0.4430 0.1236 0.7453
Te ×4 at 0.9166 0.9203 0.6747
Te ×2 at 0.5000 0.6680 0.5000
Te ×4 at 0.7147 0.2062 0.5843
Te ×2 at 0.5000 0.5832 0.0000
Volume 529.7 Å³ per formula unit, formation energy -824 kJ/mol

ZnSn2P2O8
Space group Cc (No. 9), 104 atoms in the conventional cell
Cell: a = 18.148 Å, b = 5.041 Å, c = 18.607 Å, β = 116.81 °
Zn ×4 at 0.2587 0.9653 0.1715
Zn ×4 at 0.2306 0.4364 0.3297
Sn ×4 at 0.8446 0.5409 0.0036
Sn ×4 at 0.1712 0.4802 0.5099
Sn ×4 at 0.5182 0.5462 0.9673
Sn ×4 at 0.4986 0.0029 0.7404
P ×4 at 0.1122 0.5287 0.1395
P ×4 at 0.1514 0.9130 0.3713
P ×4 at 0.3827 0.9408 0.8639
P ×4 at 0.3480 0.5559 0.6308
O ×4 at 0.3412 0.7012 0.8814
O ×4 at 0.2650 0.2803 0.1073
O ×4 at 0.1277 0.8645 0.4421
O ×4 at 0.3990 0.1491 0.9308
O ×4 at 0.0878 0.7992 0.2931
O ×4 at 0.8653 0.9235 0.0572
O ×4 at 0.6652 0.2935 0.8666
O ×4 at 0.2334 0.7548 0.3970
O ×4 at 0.4698 0.8481 0.8773
O ×4 at 0.1743 0.6164 0.7141
O ×4 at 0.1514 0.7830 0.1250
O ×4 at 0.0292 0.5736 0.1392
O ×4 at 0.3321 0.9369 0.2828
O ×4 at 0.3292 0.2703 0.6410
O ×4 at 0.0949 0.6417 0.5613
O ×4 at 0.9153 0.8194 0.2052
Volume 189.9 Å³ per formula unit, formation energy -2639 kJ/mol

CeAgZn2
Space group Fm-3m (No. 225), 16 atoms in the conventional cell
Cell: a = 6.815 Å
Ce ×4 at 0.0000 0.0000 0.5000
Zn ×8 at 0.7500 0.7500 0.7500
Ag ×4 at 0.0000 0.5000 0.5000
Volume 79.1 Å³ per formula unit, formation energy -105 kJ/mol

CsAg5Te3
Space group P4_2/mnm (No. 136), 36 atoms in the conventional cell
Cell: a = 14.525 Å, c = 4.518 Å
Cs ×4 at 0.3875 0.6125 0.5000
Ag ×4 at 0.1781 0.8219 0.0000
Ag ×8 at 0.8972 0.4840 0.5000
Ag ×8 at 0.9172 0.2869 0.5000
Te ×4 at 0.5981 0.5981 0.0000
Te ×8 at 0.8247 0.3835 0.0000
Volume 238.3 Å³ per formula unit, formation energy -332 kJ/mol

LiFe2F5
Space group P2_1 (No. 4), 16 atoms in the conventional cell
Cell: a = 5.281 Å, b = 4.828 Å, c = 7.494 Å, β = 109.54 °
Li ×2 at 0.0282 0.5059 0.5591
Fe ×2 at 0.2071 0.9991 0.9192
Fe ×2 at 0.4067 0.4989 0.3164
F ×2 at 0.6941 0.7496 0.5030
F ×2 at 0.0657 0.7131 0.3119
F ×2 at 0.4646 0.7255 0.1045
F ×2 at 0.8652 0.7643 0.9008
F ×2 at 0.2589 0.7843 0.6990
Volume 90.0 Å³ per formula unit, formation energy -2021 kJ/mol

AsPO5
Space group P2_12_12_1 (No. 19), 28 atoms in the conventional cell
Cell: a = 4.519 Å, b = 8.108 Å, c = 8.408 Å
As ×4 at 0.6229 0.8503 0.0982
P ×4 at 0.6120 0.4656 0.7175
O ×4 at 0.0433 0.0039 0.4601
O ×4 at 0.2133 0.2133 0.2524
O ×4 at 0.9116 0.8199 0.9608
O ×4 at 0.1563 0.0963 0.7460
O ×4 at 0.6644 0.9789 0.6778
Volume 77.0 Å³ per formula unit, formation energy -1271 kJ/mol

Cs2WO2F4
Space group C2/m (No. 12), 18 atoms in the conventional cell
Cell: a = 10.930 Å, b = 6.146 Å, c = 4.933 Å, β = 91.31 °
Cs ×4 at 0.1746 0.5000 0.3040
W ×2 at 0.5000 0.5000 0.0000
O ×4 at 0.3578 0.5000 0.8066
F ×8 at 0.0650 0.7747 0.7736
Volume 165.7 Å³ per formula unit, formation energy -2341 kJ/mol